## Na4Co2C4SO16 polymorphs (computed, ±17 kJ/mol)

A) P1, 322.1 Å³ per formula unit, relative energy 27.0 kJ/mol
   Na: 5 to 7 O at 2.22–2.97 Å
   Co: 6 O at 1.92–2.13 Å
   C: 3 O at 1.27–1.29 Å
   S: 4 O at 1.45–1.50 Å
   O: 0 to 1 C at 1.27–1.29 Å, 0 to 1 Co at 1.92–2.13 Å, 0 to 3 Na at 2.22–2.97 Å, 0 to 1 S at 1.45–1.50 Å

B) Fddd, 298.0 Å³ per formula unit, relative energy 0.0 kJ/mol
   Na: 6 O at 2.28–2.43 Å
   Co: 6 O at 1.91 Å
   C: 3 O at 1.28–1.29 Å
   S: 4 O at 1.48 Å
   O: 0 to 1 C at 1.28–1.29 Å, 0 to 1 Co at 1.91 Å, 1 to 2 Na at 2.28–2.43 Å, 0 to 1 S at 1.48 Å

C) C2, 319.2 Å³ per formula unit, relative energy 43.0 kJ/mol
   Na: 6 to 7 O at 2.25–2.96 Å
   Co: 6 O at 1.97–2.08 Å
   C: 3 O at 1.27–1.29 Å
   S: 4 O at 1.45–1.50 Å
   O: 0 to 1 C at 1.27–1.29 Å, 0 to 1 Co at 1.97–2.08 Å, 1 to 3 Na at 2.25–2.96 Å, 0 to 1 S at 1.45–1.50 Å


## Na4CoO4 polymorphs (±6 kJ/mol)

1) P1, 127.7 Å³ per formula unit, energy above the lowest 51.7 kJ/mol; a = 5.921 Å, b = 9.631 Å, c = 18.069 Å, α = 97.5 °, β = 90.5 °, γ = 90.5 °
   Na: 4 to 6 O at 2.18–3.04 Å
   Co: 4 O at 1.77–1.86 Å
   O: 1 Co at 1.77–1.86 Å, 3 to 6 Na at 2.18–3.04 Å

2) P-1, 121.3 Å³ per formula unit, energy above the lowest 0.0 kJ/mol; a = 5.655 Å, b = 5.669 Å, c = 8.597 Å, α = 71.4 °, β = 81.1 °, γ = 68.3 °
   Na: 4 to 5 O at 2.28–3.04 Å
   Co: 4 O at 1.78–1.81 Å
   O: 1 Co at 1.78–1.81 Å, 4 to 5 Na at 2.28–3.04 Å

3) Pca2_1, 127.6 Å³ per formula unit, energy above the lowest 47.0 kJ/mol; a = 6.162 Å, b = 9.620 Å, c = 17.216 Å
   Na: 4 to 6 O at 2.22–3.00 Å
   Co: 4 O at 1.75–1.84 Å
   O: 1 Co at 1.75–1.84 Å, 3 to 6 Na at 2.22–3.00 Å


## Na4Fe2C4SO16 polymorphs (±4 kcal/mol)

1) Fddd, 324.6 Å³ per formula unit, relative energy 6.9 kcal/mol; a = 13.519 Å, b = 13.600 Å, c = 14.127 Å
   Na: 6 O at 2.31–2.51 Å
   Fe: 6 O at 1.99–2.01 Å
   C: 3 O at 1.27 Å
   S: 4 O at 1.48 Å
   O: 0 to 1 C at 1.27 Å, 0 to 1 Fe at 1.99–2.01 Å, 1 to 2 Na at 2.31–2.51 Å, 0 to 1 S at 1.48 Å
2) P1, 321.0 Å³ per formula unit, relative energy 0.0 kcal/mol; a = 9.637 Å, b = 9.641 Å, c = 9.642 Å, α = 119.8 °, β = 90.6 °, γ = 118.9 °
   Na: 6 to 8 O at 2.20–3.02 Å
   Fe: 6 O at 1.95–2.05 Å
   C: 3 O at 1.26–1.30 Å
   S: 4 O at 1.46–1.49 Å
   O: 0 to 1 S at 1.46–1.49 Å, 0 to 3 Na at 2.20–3.02 Å, 0 to 1 C at 1.26–1.30 Å, 0 to 1 Fe at 1.95–2.05 Å


## Na4Ge2Se5 polymorphs (±1.7 kcal/mol)

A) P-1, 270.0 Å³ per formula unit, energy above the lowest 0.0 kcal/mol
   Na: 6 Se at 2.91–3.19 Å
   Ge: 3 Se at 2.32–2.44 Å, 1 Ge at 2.41 Å
   Se: 1 to 2 Ge at 2.32–2.44 Å, 4 to 5 Na at 2.91–3.19 Å
B) P2_1/c, 271.7 Å³ per formula unit, energy above the lowest 0.2 kcal/mol
   Na: 6 Se at 2.89–3.52 Å
   Ge: 3 Se at 2.30–2.44 Å, 1 Ge at 2.40–2.42 Å
   Se: 1 to 2 Ge at 2.30–2.44 Å, 4 to 5 Na at 2.89–3.52 Å


## Na4LiCl5 polymorphs (±7 meV/atom)

a) C2/m, 206.1 Å³ per formula unit, energy above the lowest 0 meV/atom
   Na: 6 Cl at 2.74–2.82 Å
   Na: 6 Cl at 2.74–2.80 Å
   Li: 6 Cl at 2.65–2.66 Å
   Cl: 1 Li at 2.66 Å, 5 Na at 2.74–2.82 Å
   Cl: 2 Li at 2.65 Å, 4 Na at 2.74–2.80 Å
   Cl: 6 Na at 2.76 Å
b) I4/m, 206.5 Å³ per formula unit, energy above the lowest 1 meV/atom
   Na: 6 Cl at 2.72–2.84 Å
   Li: 6 Cl at 2.62–2.75 Å
   Cl: 1 Li at 2.62 Å, 5 Na at 2.74–2.84 Å
   Cl: 4 Na at 2.72 Å, 2 Li at 2.75 Å


## Na4MgCr2O8 polymorphs

a) P1, 206.6 Å³ per formula unit, energy above the lowest 0 meV/atom; a = 5.303 Å, b = 5.423 Å, c = 8.383 Å, α = 86.2 °, β = 74.4 °, γ = 63.1 °
   Na: 4 to 6 O at 2.20–3.00 Å
   Mg: 5 O at 2.01–2.07 Å
   Cr: 4 O at 1.66–1.75 Å
   O: 1 Cr at 1.66–1.75 Å, 2 to 4 Na at 2.20–3.00 Å, 0 to 1 Mg at 2.01–2.07 Å

b) C2/m, 204.6 Å³ per formula unit, energy above the lowest 137 meV/atom; a = 9.057 Å, b = 6.018 Å, c = 7.513 Å, β = 92.0 °
   Na: 6 O at 2.21–2.91 Å
   Mg: 6 O at 2.12–2.19 Å
   Cr: 4 O at 1.64–1.76 Å
   O: 1 Cr at 1.64–1.76 Å, 0 to 1 Mg at 2.12–2.19 Å, 2 to 4 Na at 2.21–2.91 Å

c) Amm2, 205.4 Å³ per formula unit, energy above the lowest 45 meV/atom; a = 7.176 Å, b = 5.771 Å, c = 9.918 Å
   Na: 4 to 5 O at 2.27–2.54 Å
   Mg: 4 O at 1.92–1.96 Å
   Cr: 4 O at 1.64–1.78 Å
   O: 1 Cr at 1.64–1.78 Å, 1 to 3 Na at 2.27–2.54 Å, 0 to 1 Mg at 1.92–1.96 Å

d) Pm, 195.3 Å³ per formula unit, energy above the lowest 51 meV/atom; a = 5.721 Å, b = 6.389 Å, c = 5.788 Å, β = 112.6 °
   Na: 4 to 6 O at 2.13–2.51 Å
   Mg: 6 O at 1.96–2.22 Å
   Cr: 4 O at 1.64–1.77 Å
   O: 1 Cr at 1.64–1.77 Å, 2 to 3 Na at 2.13–2.51 Å, 0 to 1 Mg at 1.96–2.22 Å